## CsZnPO4 polymorphs (computed, machine-learned potential, ±1.1 kcal/mol)

a) Pna2_1, 115.3 Å³ per formula unit, relative energy 0.4 kcal/mol; a = 9.250 Å, b = 9.252 Å, c = 5.390 Å
   Cs: 12 O at 2.99–3.97 Å
   Zn: 4 O at 1.93–1.94 Å
   P: 4 O at 1.52–1.54 Å
   O: 1 P at 1.52–1.54 Å, 1 Zn at 1.93–1.94 Å, 3 Cs at 2.99–3.97 Å

b) P2_1/c, 114.3 Å³ per formula unit, relative energy 0.0 kcal/mol; a = 9.187 Å, b = 5.435 Å, c = 18.307 Å, β = 90.4 °
   Cs: 10 to 13 O at 2.99–3.98 Å
   Zn: 4 O at 1.92–1.95 Å
   P: 4 O at 1.52–1.54 Å
   O: 1 P at 1.52–1.54 Å, 1 Zn at 1.92–1.95 Å, 2 to 4 Cs at 2.99–3.98 Å

c) P2_1/c, 114.9 Å³ per formula unit, relative energy 0.2 kcal/mol; a = 5.339 Å, b = 9.425 Å, c = 10.512 Å, β = 119.7 °
   Cs: 11 O at 3.05–4.03 Å
   Zn: 4 O at 1.93–1.95 Å
   P: 4 O at 1.53 Å
   O: 1 P at 1.53 Å, 1 Zn at 1.93–1.95 Å, 2 to 3 Cs at 3.05–4.03 Å

* * *

## CsZnN polymorphs (±7 meV/atom)

1) P-6m2, 95.5 Å³ per formula unit, relative energy 144 meV/atom; a = 5.547 Å, c = 3.584 Å
   Cs (0.000, 0.000, 0.500): 3 N at 3.20 Å
   Zn (0.667, 0.333, 0.000): 2 N at 1.79 Å
   N (0.667, 0.333, 0.500): 2 Zn at 1.79 Å, 3 Cs at 3.20 Å

2) Pnma, 69.2 Å³ per formula unit, relative energy 0 meV/atom; a = 11.761 Å, b = 3.616 Å, c = 6.504 Å
   Cs (0.655, 0.750, 0.057): 4 N at 3.18–3.30 Å
   Zn (0.558, 0.750, 0.586): 3 N at 1.91–2.35 Å
   N (0.918, 0.750, 0.172): 3 Zn at 1.91–2.35 Å, 4 Cs at 3.18–3.30 Å

* * *

## CsMg14Zn polymorphs (±10 kJ/mol)

1) P-6m2, 394.9 Å³ per formula unit, energy above the lowest 19.4 kJ/mol; a = 6.511 Å, c = 10.757 Å
   Cs: 18 Mg at 3.26–4.57 Å
   Mg: 10 to 12 Mg at 3.07–3.50 Å, 0 to 2 Zn at 3.06–3.26 Å, 0 to 3 Cs at 3.26–4.57 Å
   Zn: 12 Mg at 3.06–3.26 Å

2) Amm2, 397.1 Å³ per formula unit, energy above the lowest 0.0 kJ/mol; a = 10.800 Å, b = 6.483 Å, c = 11.344 Å
   Cs: 14 Mg at 3.18–4.27 Å, 2 Zn at 3.33 Å
   Mg: 6 to 12 Mg at 3.00–3.48 Å, 0 to 1 Zn at 2.86–3.16 Å, 0 to 2 Cs at 3.18–4.27 Å
   Zn: 4 Mg at 2.86–3.16 Å, 2 Cs at 3.33 Å

* * *

## ACu2 (Imma), A = Ce, Pr, Nd, Sm, Gd, Tb, Dy and Ho (±0.05 eV/atom)

{"compound": "CeCu2", "a (Å)": "4.433", "b (Å)": "6.964", "c (Å)": "7.430", "volume per formula unit (Å³)": "57.3", "A–Cu distance (Å)": "3.02", "energy of formation (eV/atom)": "-0.197"}
{"compound": "PrCu2", "a (Å)": "4.414", "b (Å)": "6.963", "c (Å)": "7.394", "volume per formula unit (Å³)": "56.8", "A–Cu distance (Å)": "3.01", "energy of formation (eV/atom)": "-0.211"}
{"compound": "NdCu2", "a (Å)": "4.393", "b (Å)": "6.933", "c (Å)": "7.369", "volume per formula unit (Å³)": "56.1", "A–Cu distance (Å)": "3.00", "energy of formation (eV/atom)": "-0.209"}
{"compound": "SmCu2", "a (Å)": "4.363", "b (Å)": "6.873", "c (Å)": "7.337", "volume per formula unit (Å³)": "55.0", "A–Cu distance (Å)": "2.98", "energy of formation (eV/atom)": "-0.224"}
{"compound": "GdCu2", "a (Å)": "4.325", "b (Å)": "6.843", "c (Å)": "7.316", "volume per formula unit (Å³)": "54.1", "A–Cu distance (Å)": "2.97", "energy of formation (eV/atom)": "-0.222"}
{"compound": "TbCu2", "a (Å)": "4.309", "b (Å)": "6.785", "c (Å)": "7.291", "volume per formula unit (Å³)": "53.3", "A–Cu distance (Å)": "2.96", "energy of formation (eV/atom)": "-0.236"}
{"compound": "DyCu2", "a (Å)": "4.295", "b (Å)": "6.747", "c (Å)": "7.278", "volume per formula unit (Å³)": "52.7", "A–Cu distance (Å)": "2.94", "energy of formation (eV/atom)": "-0.248"}
{"compound": "HoCu2", "a (Å)": "4.294", "b (Å)": "6.707", "c (Å)": "7.246", "volume per formula unit (Å³)": "52.2", "A–Cu distance (Å)": "2.93", "energy of formation (eV/atom)": "-0.253"}

* * *

## CuQ3 (Pm-3m), Q = Ga, In and Tl (±5 kJ/mol per atom)

| compound | a (Å) | volume per formula unit (Å³) | formation energy (kJ/mol) |
| --- | --- | --- | --- |
| CuGa3 | 3.963 | 62.2 | 15 |
| CuIn3 | 4.384 | 84.2 | 46 |
| CuTl3 | 4.522 | 92.4 | 94 |

* * *

## Crystal structures (±0.05 eV/atom)

### KCuTe
Space group P6_3/mmc (No. 194), 6 atoms in the conventional cell
Cell: a = 4.449 Å, c = 9.792 Å
K ×2 at 0.0000 0.0000 0.0000
Cu ×2 at 0.3333 0.6667 0.7500
Te ×2 at 0.3333 0.6667 0.2500
Volume 83.9 Å³ per formula unit, formation energy -0.750 eV/atom
Same arrangement of atoms: EuPtP, BaZnSi

### K2Cu5Te5
Space group Cmcm (No. 63), 48 atoms in the conventional cell
Cell: a = 4.081 Å, b = 15.897 Å, c = 18.333 Å
K ×8 at 0.5000 0.4841 0.6171
Cu ×4 at 0.5000 0.3260 0.2500
Cu ×8 at 0.5000 0.2767 0.4579
Cu ×8 at 0.5000 0.2019 0.8517
Te ×4 at 0.0000 0.4218 0.2500
Te ×8 at 0.0000 0.3087 0.6688
Te ×8 at 0.5000 0.1274 0.5190
Volume 297.3 Å³ per formula unit, formation energy -0.466 eV/atom

### K3Cu11Te16
Space group Imma (No. 74), 120 atoms in the conventional cell
Cell: a = 19.451 Å, b = 23.561 Å, c = 6.905 Å
K ×8 at 0.6530 0.2500 0.4257
K ×4 at 0.5000 0.5000 0.5000
Cu ×16 at 0.3863 0.9106 0.2041
Cu ×16 at 0.8945 0.9071 0.6880
Cu ×4 at 0.5000 0.7500 0.8462
Cu ×8 at 0.7500 0.8948 0.2500
Te ×16 at 0.6775 0.9417 0.5176
Te ×16 at 0.3124 0.1628 0.0172
Te ×8 at 0.5000 0.8584 0.2944
Te ×8 at 0.5990 0.2500 0.8954
Te ×8 at 0.5000 0.1499 0.3016
Te ×8 at 0.4275 0.0000 0.0000
Volume 791.1 Å³ per formula unit, formation energy -0.313 eV/atom

### LaCu6
Space group P2_1/c (No. 14), 28 atoms in the conventional cell
Cell: a = 5.103 Å, b = 10.181 Å, c = 8.124 Å, β = 91.58 °
La ×4 at 0.7395 0.4361 0.7390
Cu ×4 at 0.9932 0.1888 0.5625
Cu ×4 at 0.5013 0.1921 0.5668
Cu ×4 at 0.7569 0.1418 0.8525
Cu ×4 at 0.7513 0.7543 0.1820
Cu ×4 at 0.7747 0.5991 0.4378
Cu ×4 at 0.7508 0.5154 0.0981
Volume 105.5 Å³ per formula unit, formation energy -0.114 eV/atom